Crystal structure (computed, from a machine-learned potential, ±0.05 eV/atom)

Er3In
Space group P6_3/mmc (No. 194), 8 atoms in the conventional cell
Cell: a = 6.739 Å, c = 5.457 Å
Er ×6 at 0.1699 0.3397 0.2500
In ×2 at 0.3333 0.6667 0.7500
Volume 107.3 Å³ per formula unit, formation energy -0.340 eV/atom

* * *

Crystal structures (±0.05 eV per atom)

### ErIn
Space group Pm-3m (No. 221), 2 atoms in the conventional cell
Cell: a = 3.684 Å
Er ×1 at 0.0000 0.0000 0.0000; neighbours 8 In at 3.19 Å, 6 Er at 3.68 Å
In ×1 at 0.5000 0.5000 0.5000; neighbours 8 Er at 3.19 Å
Volume 50.0 Å³ per formula unit, formation energy -1.15 eV per formula unit
Same arrangement of atoms: LaCd, NpTe, MgEr, DyAs

### ErIn3
Space group Pm-3m (No. 221), 4 atoms in the conventional cell
Cell: a = 4.536 Å
Er ×1 at 0.0000 0.0000 0.0000; neighbours 12 In at 3.21 Å, 6 Er at 4.54 Å
In ×3 at 0.5000 0.0000 0.5000; neighbours 8 In at 3.21 Å, 4 Er at 3.21 Å
Volume 93.3 Å³ per formula unit, formation energy -2.09 eV per formula unit
Same arrangement of atoms: Be3Fe, GdIr3, ErGa3, NpCo3

### LaErIn2
Space group Fm-3m (No. 225), 16 atoms in the conventional cell
Cell: a = 7.619 Å
La ×4 at 0.0000 0.5000 0.5000; neighbours 8 In at 3.30 Å, 6 Er at 3.81 Å
Er ×4 at 0.5000 0.0000 0.0000; neighbours 8 In at 3.30 Å, 6 La at 3.81 Å
In ×8 at 0.7500 0.2500 0.7500; neighbours 4 La at 3.30 Å, 4 Er at 3.30 Å
Volume 110.6 Å³ per formula unit, formation energy -2.29 eV per formula unit
Same arrangement of atoms: NaCeTl2, NaEuAu2, PmAgHg2, YAu2Cd

### LiEr2In
Space group Fm-3m (No. 225), 16 atoms in the conventional cell
Cell: a = 7.330 Å
Li ×4 at 0.0000 0.0000 0.0000; neighbours 8 Er at 3.17 Å
Er ×8 at 0.7500 0.2500 0.7500; neighbours 4 Li at 3.17 Å, 4 In at 3.17 Å, 6 Er at 3.67 Å
In ×4 at 0.5000 0.0000 0.0000; neighbours 8 Er at 3.17 Å
Volume 98.5 Å³ per formula unit, formation energy -1.27 eV per formula unit
Same arrangement of atoms: Sc2PtZn, Pm2AgTl, Pm2HgGe, Lu2ZnHg

### MgErIn
Space group P-62m (No. 189), 9 atoms in the conventional cell
Cell: a = 7.440 Å, c = 4.578 Å
Er ×3 at 0.5678 0.0000 0.0000; neighbours 5 In at 3.18–3.22 Å, 6 Mg at 3.33–3.61 Å, 6 Er at 3.82–4.58 Å
Mg ×3 at 0.2428 0.0000 0.5000; neighbours 4 In at 2.88–2.92 Å, 2 Mg at 3.13 Å, 6 Er at 3.33–3.61 Å
In ×2 at 0.3333 0.6667 0.5000; neighbours 3 Mg at 2.88 Å, 6 Er at 3.18 Å
In ×1 at 0.0000 0.0000 0.0000; neighbours 6 Mg at 2.92 Å, 3 Er at 3.22 Å
Volume 73.2 Å³ per formula unit, formation energy -1.41 eV per formula unit
Same arrangement of atoms: MgLuTl, MgLaTl, YbCdSn, MgLuIn

### MgEr2In
Space group Fm-3m (No. 225), 16 atoms in the conventional cell
Cell: a = 7.384 Å
Er ×8 at 0.7500 0.7500 0.7500; neighbours 4 Mg at 3.20 Å, 4 In at 3.20 Å, 6 Er at 3.69 Å
Mg ×4 at 0.0000 0.5000 0.0000; neighbours 8 Er at 3.20 Å
In ×4 at 0.0000 0.5000 0.5000; neighbours 8 Er at 3.20 Å
Volume 100.7 Å³ per formula unit, formation energy -1.53 eV per formula unit
Same arrangement of atoms: Sr2AgCd, Sc2MnC, K2AuHg, K2AuCd

### NdErIn2
Space group Fm-3m (No. 225), 16 atoms in the conventional cell
Cell: a = 7.504 Å
Nd ×4 at 0.5000 0.5000 0.0000; neighbours 8 In at 3.25 Å, 6 Er at 3.75 Å
Er ×4 at 0.0000 0.5000 0.0000; neighbours 8 In at 3.25 Å, 6 Nd at 3.75 Å
In ×8 at 0.7500 0.7500 0.7500; neighbours 4 Er at 3.25 Å, 4 Nd at 3.25 Å
Volume 105.6 Å³ per formula unit, formation energy -2.38 eV per formula unit
Same arrangement of atoms: LaLuTl2, RbAcTe2, KAcTe2, SmGdIn2

### ErNi9In2
Space group P4/mbm (No. 127), 24 atoms in the conventional cell
Cell: a = 8.168 Å, c = 4.786 Å
Er ×2 at 0.5000 0.5000 0.0000; neighbours 16 Ni at 2.97–3.24 Å, 4 In at 3.23 Å
In ×4 at 0.1247 0.6247 0.0000; neighbours 12 Ni at 2.59–2.81 Å, 1 In at 2.88 Å, 2 Er at 3.23 Å
Ni ×2 at 0.0000 0.5000 0.5000; neighbours 8 Ni at 2.37–2.46 Å, 4 In at 2.79 Å
Ni ×8 at 0.5642 0.7058 0.5000; neighbours 8 Ni at 2.45–2.66 Å, 2 In at 2.81 Å, 2 Er at 2.97 Å
Ni ×8 at 0.3237 0.8237 0.7524; neighbours 7 Ni at 2.37–2.50 Å, 3 In at 2.59–2.76 Å, 2 Er at 3.24 Å
Volume 159.7 Å³ per formula unit, formation energy -3.09 eV per formula unit
Same arrangement of atoms: GdCu9In2, SmCu9In2, CaCu9Cd2, YNi9In2